# Crystal structure (computed, machine-learned potential, ±0.03 eV per atom)

### TiW3P6O24
Space group P1 (No. 1), 34 atoms in the conventional cell
Cell: a = 8.517 Å, b = 8.551 Å, c = 8.788 Å, α = 118.73 °, β = 90.42 °, γ = 119.68 °
Ti ×1 at 0.1391 0.2841 0.4226; neighbours 6 O at 1.89–1.94 Å
P ×1 at 0.9734 0.2180 0.7513; neighbours 4 O at 1.51–1.54 Å
P ×1 at 0.5342 0.5041 0.7493; neighbours 4 O at 1.50–1.56 Å
P ×1 at 0.2511 0.7759 0.7421; neighbours 4 O at 1.50–1.57 Å
P ×1 at 0.7515 0.2174 0.2563; neighbours 4 O at 1.52–1.53 Å
P ×1 at 0.4592 0.4926 0.2464; neighbours 4 O at 1.50–1.55 Å
P ×1 at 0.0294 0.7882 0.2469; neighbours 4 O at 1.50–1.57 Å
W ×1 at 0.8593 0.7139 0.5765; neighbours 6 O at 1.87–1.99 Å
W ×1 at 0.6454 0.2918 0.9302; neighbours 6 O at 1.96–2.03 Å
W ×1 at 0.3541 0.7087 0.0714; neighbours 6 O at 1.88–1.98 Å
O ×1 at 0.8514 0.6142 0.0823; neighbours 1 P at 1.51 Å, 1 W at 2.02 Å
O ×1 at 0.7471 0.2541 0.1034; neighbours 1 P at 1.52 Å, 1 W at 1.97 Å
O ×1 at 0.9137 0.0028 0.7231; neighbours 1 P at 1.53 Å, 1 W at 1.94 Å
O ×1 at 0.4785 0.3402 0.0761; neighbours 1 P at 1.52 Å, 1 W at 1.98 Å
O ×1 at 0.8121 0.2466 0.7866; neighbours 1 P at 1.52 Å, 1 W at 1.96 Å
O ×1 at 0.0103 0.2195 0.5841; neighbours 1 P at 1.51 Å, 1 Ti at 1.92 Å
O ×1 at 0.7241 0.6586 0.7432; neighbours 1 P at 1.52 Å, 1 W at 1.96 Å
O ×1 at 0.5374 0.3383 0.7688; neighbours 1 P at 1.52 Å, 1 W at 1.98 Å
O ×1 at 0.4360 0.9689 0.7746; neighbours 1 P at 1.50 Å, 1 W at 2.03 Å
O ×1 at 0.7870 0.4117 0.4379; neighbours 1 P at 1.53 Å, 1 W at 1.98 Å
O ×1 at 0.9076 0.1826 0.2703; neighbours 1 P at 1.52 Å, 1 Ti at 1.89 Å
O ×1 at 0.6320 0.6142 0.4151; neighbours 1 P at 1.55 Å, 1 W at 1.91 Å
O ×1 at 0.3750 0.3898 0.5815; neighbours 1 P at 1.50 Å, 1 Ti at 1.94 Å
O ×1 at 0.0867 0.8065 0.7237; neighbours 1 P at 1.57 Å, 1 W at 1.87 Å
O ×1 at 0.1990 0.5734 0.5641; neighbours 1 P at 1.51 Å, 1 Ti at 1.93 Å
O ×1 at 0.5605 0.0194 0.2166; neighbours 1 P at 1.53 Å, 1 W at 1.97 Å
O ×1 at 0.4684 0.6707 0.2363; neighbours 1 P at 1.53 Å, 1 W at 1.97 Å
O ×1 at 0.2762 0.3615 0.2719; neighbours 1 P at 1.50 Å, 1 Ti at 1.91 Å
O ×1 at 0.0026 0.7797 0.4140; neighbours 1 P at 1.52 Å, 1 W at 1.99 Å
O ×1 at 0.1926 0.7533 0.2051; neighbours 1 P at 1.57 Å, 1 W at 1.88 Å
O ×1 at 0.5050 0.6505 0.9221; neighbours 1 P at 1.56 Å, 1 W at 1.91 Å
O ×1 at 0.0979 0.0064 0.2840; neighbours 1 P at 1.50 Å, 1 Ti at 1.91 Å
O ×1 at 0.2486 0.7490 0.9015; neighbours 1 P at 1.52 Å, 1 W at 1.98 Å
O ×1 at 0.1534 0.3932 0.9209; neighbours 1 P at 1.54 Å, 1 W at 1.98 Å
Volume 461.7 Å³ per formula unit, formation energy -81.53 eV per formula unit